Crystal structures of V5W3O20 (computed, machine-learned potential, ±4 kcal/mol)

1) P-1, 353.2 Å³ per formula unit, relative energy 0.2 kcal/mol; a = 7.411 Å, b = 7.913 Å, c = 12.594 Å, α = 89.4 °, β = 73.0 °, γ = 89.9 °
   V: 6 O at 1.59–2.43 Å
   W: 6 O at 1.72–2.28 Å
   O: 0 to 3 V at 1.59–2.43 Å, 0 to 2 W at 1.72–2.28 Å

2) P1, 353.6 Å³ per formula unit, relative energy 0.0 kcal/mol; a = 3.959 Å, b = 7.414 Å, c = 12.594 Å, α = 73.1 °, β = 89.4 °, γ = 89.9 °
   V: 6 O at 1.59–2.38 Å
   W: 6 O at 1.74–2.22 Å
   O: 0 to 2 W at 1.74–2.22 Å, 0 to 3 V at 1.59–2.38 Å

---

Crystal structures of V6O11 (±11 kJ/mol)

A) P-1, 170.0 Å³ per formula unit, energy above the lowest 0.0 kJ/mol; a = 5.453 Å, b = 6.945 Å, c = 9.587 Å, α = 89.4 °, β = 80.3 °, γ = 72.0 °
   V: 6 O at 1.70–2.19 Å, 0 to 1 V at 2.79 Å
   O: 3 to 4 V at 1.70–2.19 Å
B) Cmcm, 181.9 Å³ per formula unit, energy above the lowest 99.3 kJ/mol; a = 5.641 Å, b = 9.868 Å, c = 13.069 Å
   V: 5 to 6 O at 1.71–2.10 Å, 0 to 4 V at 2.64–2.84 Å
   O: 3 to 4 V at 1.71–2.10 Å

---

Crystal structures of V6O11F (±12 kJ/mol)

1) P1, 179.3 Å³ per formula unit, energy above the lowest 0.0 kJ/mol
   V: 5 to 6 O at 1.71–2.13 Å, 0 to 1 F at 2.00–2.22 Å, 0 to 1 V at 2.44 Å
   O: 3 V at 1.71–2.13 Å
   F: 3 V at 2.00–2.22 Å
2) Cm, 180.6 Å³ per formula unit, energy above the lowest 20.3 kJ/mol
   V: 5 to 6 O at 1.69–2.15 Å, 0 to 1 V at 2.78 Å, 0 to 1 F at 1.98–2.23 Å
   O: 3 V at 1.69–2.15 Å
   F: 3 V at 1.98–2.23 Å
3) Amm2, 181.2 Å³ per formula unit, energy above the lowest 14.7 kJ/mol
   V: 5 to 6 O at 1.71–2.17 Å, 0 to 1 F at 2.11–2.27 Å, 0 to 2 V at 2.78 Å
   O: 3 V at 1.71–2.17 Å
   F: 3 V at 2.11–2.27 Å
4) C2, 181.0 Å³ per formula unit, energy above the lowest 18.9 kJ/mol
   V: 5 to 6 O at 1.71–2.15 Å, 0 to 2 V at 2.77 Å, 0 to 1 F at 2.09–2.26 Å
   O: 3 V at 1.71–2.15 Å
   F: 3 V at 2.09–2.26 Å
5) Amm2, 178.8 Å³ per formula unit, energy above the lowest 12.9 kJ/mol
   V: 4 to 6 O at 1.73–2.05 Å, 0 to 2 F at 2.04–2.26 Å
   O: 3 V at 1.73–2.05 Å
   F: 3 V at 2.04–2.26 Å
6) Amm2, 179.1 Å³ per formula unit, energy above the lowest 29.5 kJ/mol
   V: 4 to 6 O at 1.74–2.10 Å, 0 to 2 F at 2.00–2.08 Å
   O: 3 V at 1.74–2.10 Å
   F: 3 V at 2.00–2.08 Å

---

Crystal structures of V6O5F19 (±7 meV/atom)

1) Cm, 381.4 Å³ per formula unit, energy above the lowest 0 meV/atom
   V: 1 to 2 O at 1.56–2.73 Å, 4 to 5 F at 1.72–1.92 Å
   O: 2 V at 1.56–2.73 Å
   F: 1 to 2 V at 1.72–1.92 Å
2) P1, 369.8 Å³ per formula unit, energy above the lowest 20 meV/atom
   V: 1 to 2 O at 1.58–2.33 Å, 4 to 5 F at 1.72–2.43 Å
   O: 2 V at 1.58–2.33 Å
   F: 1 to 2 V at 1.72–2.43 Å
3) P1, 382.0 Å³ per formula unit, energy above the lowest 11 meV/atom
   V: 1 to 2 O at 1.56–2.69 Å, 4 to 5 F at 1.72–2.61 Å
   O: 2 V at 1.56–2.69 Å
   F: 1 to 2 V at 1.72–2.61 Å
4) P1, 383.8 Å³ per formula unit, energy above the lowest 18 meV/atom
   V: 1 to 2 O at 1.57–2.46 Å, 4 to 5 F at 1.72–2.17 Å
   O: 2 V at 1.57–2.46 Å
   F: 1 to 2 V at 1.72–2.17 Å
5) Cm, 399.6 Å³ per formula unit, energy above the lowest 19 meV/atom
   V: 0 to 2 O at 1.56–2.17 Å, 3 to 5 F at 1.71–2.23 Å
   O: 1 to 2 V at 1.56–2.17 Å
   F: 1 to 2 V at 1.71–2.23 Å
6) P1, 381.4 Å³ per formula unit, energy above the lowest 11 meV/atom
   V: 1 to 2 O at 1.56–2.68 Å, 4 to 5 F at 1.72–2.62 Å
   O: 2 V at 1.56–2.68 Å
   F: 1 to 2 V at 1.72–2.62 Å
7) P1, 383.3 Å³ per formula unit, energy above the lowest 11 meV/atom
   V: 1 to 2 O at 1.56–2.71 Å, 4 to 5 F at 1.72–2.62 Å
   O: 2 V at 1.56–2.71 Å
   F: 1 to 2 V at 1.72–2.62 Å
8) P1, 382.3 Å³ per formula unit, energy above the lowest 11 meV/atom
   V: 1 to 2 O at 1.56–2.69 Å, 4 to 5 F at 1.72–2.61 Å
   O: 2 V at 1.56–2.69 Å
   F: 1 to 2 V at 1.72–2.61 Å